Crystal structures (computed, ±0.05 eV per atom)

### TlLuS2
Space group R-3m (No. 166), 12 atoms in the conventional cell
Cell: a = 3.904 Å, c = 22.311 Å
Lu ×3 at 0.0000 0.0000 0.0000; neighbours 6 S at 2.69 Å
Tl ×3 at 0.6667 0.3333 0.8333; neighbours 6 S at 3.19 Å
S ×6 at 0.0000 0.0000 0.7323; neighbours 3 Lu at 2.69 Å, 3 Tl at 3.19 Å
Volume 98.2 Å³ per formula unit, formation energy -6.60 eV per formula unit

### YSnO3
Space group P1 (No. 1), 30 atoms in the conventional cell
Cell: a = 6.204 Å, b = 6.272 Å, c = 12.398 Å, α = 91.56 °, β = 90.24 °, γ = 119.10 °
Y ×1 at 0.3489 0.6999 0.7602; neighbours 7 O at 2.22–2.66 Å
Y ×1 at 0.6454 0.2977 0.2659; neighbours 7 O at 2.20–2.65 Å
Y ×1 at 0.3000 0.6351 0.2641; neighbours 7 O at 2.21–2.71 Å
Y ×1 at 0.6864 0.3612 0.7628; neighbours 7 O at 2.25–2.47 Å
Y ×1 at 0.9800 0.9729 0.2321; neighbours 7 O at 2.25–2.58 Å
Y ×1 at 0.0220 0.0289 0.7262; neighbours 7 O at 2.18–2.50 Å
Sn ×1 at 0.9416 0.6644 0.4986; neighbours 5 O at 2.03–2.22 Å
Sn ×1 at 0.6553 0.6540 0.9984; neighbours 5 O at 1.94–2.11 Å
Sn ×1 at 0.3478 0.0347 0.0108; neighbours 5 O at 2.09–2.71 Å
Sn ×1 at 0.6612 0.9497 0.4984; neighbours 5 O at 2.01–2.19 Å
Sn ×1 at 0.3746 0.3778 0.5013; neighbours 5 O at 2.00–2.17 Å
Sn ×1 at 0.0289 0.3324 0.9859; neighbours 5 O at 2.06–2.78 Å
O ×1 at 0.3501 0.6958 0.9748; neighbours 3 Sn at 2.05–2.19 Å, 1 Y at 2.66 Å
O ×1 at 0.6617 0.2795 0.4786; neighbours 3 Sn at 2.09–2.19 Å, 1 Y at 2.65 Å
O ×1 at 0.2776 0.6635 0.4820; neighbours 3 Sn at 2.10–2.18 Å, 1 Y at 2.71 Å
O ×1 at 0.7649 0.4254 0.9441; neighbours 3 Sn at 1.97–2.71 Å, 1 Y at 2.28 Å
O ×1 at 0.9794 0.8930 0.0540; neighbours 3 Sn at 1.94–2.78 Å, 1 Y at 2.25 Å
O ×1 at 0.0504 0.0550 0.5254; neighbours 3 Sn at 2.08–2.22 Å, 1 Y at 2.50 Å
O ×1 at 0.9720 0.3205 0.1820; neighbours 3 Y at 2.23–2.31 Å, 1 Sn at 2.46 Å
O ×1 at 0.3883 0.3907 0.6628; neighbours 1 Sn at 2.00 Å, 3 Y at 2.31–2.46 Å
O ×1 at 0.6503 0.0029 0.6588; neighbours 1 Sn at 2.01 Å, 3 Y at 2.32–2.47 Å
O ×1 at 0.3346 0.9677 0.1913; neighbours 3 Y at 2.20–2.28 Å, 1 Sn at 2.28 Å
O ×1 at 0.5874 0.5907 0.1609; neighbours 1 Sn at 2.07 Å, 3 Y at 2.32–2.58 Å
O ×1 at 0.9914 0.6624 0.6601; neighbours 1 Sn at 2.03 Å, 3 Y at 2.33–2.44 Å
O ×1 at 0.0315 0.3469 0.8059; neighbours 3 Y at 2.18–2.25 Å, 1 Sn at 2.24 Å
O ×1 at 0.3097 0.3098 0.3415; neighbours 1 Sn at 2.01 Å, 3 Y at 2.31–2.47 Å
O ×1 at 0.6707 0.9575 0.3359; neighbours 1 Sn at 2.02 Å, 3 Y at 2.28–2.40 Å
O ×1 at 0.3284 0.0290 0.8193; neighbours 3 Y at 2.22–2.31 Å, 1 Sn at 2.38 Å
O ×1 at 0.6998 0.7349 0.8330; neighbours 1 Sn at 2.11 Å, 3 Y at 2.26–2.44 Å
O ×1 at 0.9599 0.6660 0.3348; neighbours 1 Sn at 2.03 Å, 3 Y at 2.29–2.38 Å
Volume 70.2 Å³ per formula unit, formation energy -13.87 eV per formula unit

### Na3YN2
Space group Ia-3 (No. 206), 96 atoms in the conventional cell
Cell: a = 11.492 Å
Na ×48 at 0.6104 0.6568 0.8806; neighbours 4 N at 2.54–2.63 Å
Y ×16 at 0.6160 0.6160 0.6160; neighbours 4 N at 2.31–2.32 Å
N ×8 at 0.0000 0.0000 0.0000; neighbours 2 Y at 2.31 Å, 6 Na at 2.60 Å
N ×24 at 0.7500 0.7134 0.5000; neighbours 2 Y at 2.32 Å, 6 Na at 2.54–2.63 Å
Volume 94.9 Å³ per formula unit, formation energy -2.83 eV per formula unit

* * *

Crystal structures (±5 kJ/mol per atom)

MgIn2
Space group Cmcm (No. 63), 12 atoms in the conventional cell
Cell: a = 9.736 Å, b = 5.468 Å, c = 5.389 Å
Mg ×4 at 0.5000 0.6885 0.2500; neighbours 10 In at 3.15–3.27 Å, 2 Mg at 3.39 Å
In ×8 at 0.6646 0.8080 0.7500; neighbours 5 Mg at 3.15–3.27 Å, 7 In at 3.20–3.42 Å
Volume 71.7 Å³ per formula unit, formation energy -12 kJ/mol

---

Tl2GeS3
Space group P-1 (No. 2), 12 atoms in the conventional cell
Cell: a = 6.651 Å, b = 6.659 Å, c = 8.387 Å, α = 110.80 °, β = 91.17 °, γ = 113.28 °
Tl ×2 at 0.3157 0.7404 0.1070; neighbours 7 S at 2.97–3.54 Å
Tl ×2 at 0.9404 0.1139 0.3257; neighbours 6 S at 3.02–3.56 Å
Ge ×2 at 0.4525 0.5680 0.6845; neighbours 4 S at 2.17–2.27 Å
S ×2 at 0.1147 0.4868 0.7319; neighbours 1 Ge at 2.17 Å, 4 Tl at 2.97–3.27 Å
S ×2 at 0.2866 0.2461 0.0868; neighbours 1 Ge at 2.17 Å, 5 Tl at 3.12–3.51 Å
S ×2 at 0.5338 0.7652 0.5053; neighbours 2 Ge at 2.26 Å, 4 Tl at 3.41–3.56 Å
Volume 156.7 Å³ per formula unit, formation energy -257 kJ/mol

---

Na2Ba4W2O11
Space group Amm2 (No. 38), 38 atoms in the conventional cell
Cell: a = 8.509 Å, b = 8.243 Å, c = 8.333 Å
Ba ×8 at 0.2777 0.2541 0.2692; neighbours 10 O at 2.65–3.14 Å
Na ×2 at 0.5000 0.0000 0.5146; neighbours 6 O at 2.22–2.37 Å
Na ×2 at 0.0000 0.0000 0.9845; neighbours 5 O at 2.21–2.55 Å
W ×2 at 0.0000 0.0000 0.5035; neighbours 5 O at 1.80–1.90 Å
W ×2 at 0.5000 0.0000 0.0208; neighbours 6 O at 1.88–1.95 Å
O ×2 at 0.5000 0.0000 0.2466; neighbours 1 W at 1.88 Å, 1 Na at 2.23 Å, 4 Ba at 2.83 Å
O ×2 at 0.5000 0.0000 0.7874; neighbours 1 W at 1.94 Å, 1 Na at 2.27 Å, 4 Ba at 2.78 Å
O ×4 at 0.5000 0.7308 0.5135; neighbours 1 W at 1.90 Å, 1 Na at 2.22 Å, 4 Ba at 2.78–2.86 Å
O ×4 at 0.2703 0.0000 0.0221; neighbours 1 W at 1.95 Å, 1 Na at 2.32 Å, 4 Ba at 2.92 Å
O ×4 at 0.7771 0.0000 0.4902; neighbours 1 W at 1.90 Å, 1 Na at 2.37 Å, 4 Ba at 2.83–3.12 Å
O ×2 at 0.0000 0.0000 0.7194; neighbours 1 W at 1.80 Å, 1 Na at 2.21 Å, 4 Ba at 3.14 Å
O ×4 at 0.0000 0.7991 0.4043; neighbours 1 W at 1.85 Å, 1 Na at 2.55 Å, 2 Ba at 2.65 Å
Volume 292.2 Å³ per formula unit, formation energy -5108 kJ/mol